# Relaxed crystal structure (computed, from a machine-learned potential, ±3 kJ/mol per atom)

LiVO2F2
Space group P2 (No. 3), 24 atoms in the conventional cell
Cell: a = 6.855 Å, b = 5.863 Å, c = 6.884 Å, β = 94.52 °
Li ×2; neighbours 3 F at 1.81–1.94 Å, 3 O at 2.00–2.45 Å
Li ×2; neighbours 3 F at 1.81–1.99 Å, 1 O at 2.00 Å
V ×2; neighbours 4 O at 1.59–2.26 Å, 2 F at 1.82–1.91 Å, 1 V at 2.79 Å
V ×1; neighbours 4 O at 1.72–1.87 Å, 2 F at 1.98 Å, 2 V at 2.79 Å
V ×1; neighbours 2 O at 1.62 Å, 2 F at 1.81 Å
O ×2; neighbours 2 V at 1.72–2.00 Å, 2 Li at 2.00–2.45 Å
O ×2; neighbours 1 V at 1.59 Å, 1 Li at 2.00 Å
O ×2; neighbours 2 V at 1.79–1.87 Å, 1 Li at 2.36 Å
O ×2; neighbours 2 V at 1.62–2.26 Å
F ×2; neighbours 2 Li at 1.81–1.94 Å, 1 V at 1.98 Å
F ×2; neighbours 1 Li at 1.81 Å, 1 V at 1.81 Å
F ×2; neighbours 1 V at 1.91 Å, 2 Li at 1.93–1.99 Å
F ×2; neighbours 1 V at 1.82 Å, 1 Li at 1.91 Å
Volume 69.0 Å³ per formula unit, formation energy -1534 kJ/mol

* * *

# Relaxed crystal structures (±0.05 eV per atom)

### ScZrRh2
Space group I4/mmm (No. 139), 8 atoms in the conventional cell
Cell: a = 4.562 Å, c = 6.513 Å
Zr ×2 at 0.0000 0.0000 0.5000; neighbours 8 Rh at 2.80 Å, 6 Sc at 3.23–3.26 Å
Sc ×2 at 0.0000 0.0000 0.0000; neighbours 8 Rh at 2.80 Å, 6 Zr at 3.23–3.26 Å
Rh ×4 at 0.5000 0.0000 0.2500; neighbours 4 Sc at 2.80 Å, 4 Zr at 2.80 Å, 6 Rh at 3.23–3.26 Å
Volume 67.8 Å³ per formula unit, formation energy -3.66 eV per formula unit
Same arrangement of atoms: LiZrPd2, ScHfRh2

---

### VGeO4
Space group Pbcn (No. 60), 24 atoms in the conventional cell
Cell: a = 4.225 Å, b = 11.407 Å, c = 4.623 Å
V ×4 at 0.0000 0.9287 0.2500; neighbours 6 O at 1.85–2.02 Å, 2 V at 2.83 Å
Ge ×4 at 0.5000 0.1785 0.2500; neighbours 6 O at 1.88–1.93 Å
O ×8 at 0.7311 0.6931 0.5809; neighbours 1 V at 1.87 Å, 2 Ge at 1.91 Å
O ×8 at 0.7518 0.5618 0.0762; neighbours 2 V at 1.85–2.02 Å, 1 Ge at 1.88 Å
Volume 55.7 Å³ per formula unit, formation energy -12.83 eV per formula unit

---

### LiMnSi2O6
Space group P-1 (No. 2), 20 atoms in the conventional cell
Cell: a = 5.240 Å, b = 6.320 Å, c = 6.747 Å, α = 84.10 °, β = 73.09 °, γ = 75.33 °
Li ×2 at 0.7508 0.7442 0.2481; neighbours 4 O at 1.97–2.12 Å
Mn ×2 at 0.7460 0.0971 0.8937; neighbours 6 O at 1.88–2.40 Å
Si ×2 at 0.2435 0.3895 0.2096; neighbours 4 O at 1.60–1.66 Å
Si ×2 at 0.7350 0.2058 0.3906; neighbours 4 O at 1.59–1.64 Å
O ×2 at 0.3539 0.1958 0.0362; neighbours 1 Si at 1.66 Å, 2 Mn at 1.96–2.02 Å, 1 Li at 2.12 Å
O ×2 at 0.8722 0.0201 0.2133; neighbours 1 Si at 1.64 Å, 2 Mn at 1.89–2.40 Å, 1 Li at 1.97 Å
O ×2 at 0.4675 0.3664 0.3347; neighbours 2 Si at 1.61–1.63 Å
O ×2 at 0.9553 0.3557 0.3630; neighbours 2 Si at 1.61–1.63 Å
O ×2 at 0.1768 0.6286 0.1047; neighbours 1 Si at 1.60 Å, 1 Mn at 1.88 Å, 1 Li at 2.12 Å
O ×2 at 0.6416 0.1189 0.6231; neighbours 1 Si at 1.59 Å, 1 Li at 1.99 Å, 1 Mn at 2.04 Å
Volume 103.4 Å³ per formula unit, formation energy -27.90 eV per formula unit

---

### Mg3Y
Space group Fm-3m (No. 225), 16 atoms in the conventional cell
Cell: a = 7.290 Å
Y ×4 at 0.5000 0.5000 0.5000; neighbours 14 Mg at 3.16–3.65 Å
Mg ×8 at 0.2500 0.2500 0.7500; neighbours 4 Y at 3.16 Å, 4 Mg at 3.16 Å
Mg ×4 at 0.0000 0.0000 0.0000; neighbours 8 Mg at 3.16 Å, 6 Y at 3.65 Å
Volume 96.9 Å³ per formula unit, formation energy -0.38 eV per formula unit
Same arrangement of atoms: Na3Yb, Mg3Ce, TaSb3, ZrSn3